# BeAlH5 polymorphs (calculated, machine-learned potential, ±7 meV/atom)

1) C2/c, 58.0 Å³ per formula unit, energy above the lowest 0 meV/atom; a = 5.917 Å, b = 7.024 Å, c = 6.209 Å, β = 115.9 °
   Be (0.000, 0.668, 0.750): 4 H at 1.42 Å
   Al (0.000, 0.000, 0.000): 6 H at 1.68–1.70 Å
   H (0.810, 0.548, 0.587): 1 Be at 1.42 Å, 1 Al at 1.70 Å
   H (0.000, 0.093, 0.750): 2 Al at 1.68 Å
   H (0.098, 0.220, 0.120): 1 Be at 1.42 Å, 1 Al at 1.70 Å

2) P2_1, 60.1 Å³ per formula unit, energy above the lowest 1 meV/atom; a = 4.601 Å, b = 4.242 Å, c = 6.168 Å, β = 93.5 °
   Be (0.998, 0.227, 0.380): 4 H at 1.42 Å
   Al (0.245, 0.993, 0.001): 6 H at 1.68–1.71 Å
   H (0.124, 0.454, 0.526): 2 Be at 1.42 Å
   H (0.747, 0.341, 0.255): 1 Be at 1.43 Å, 1 Al at 1.71 Å
   H (0.242, 0.149, 0.256): 1 Be at 1.43 Å, 1 Al at 1.71 Å
   H (0.061, 0.680, 0.090): 2 Al at 1.68 Å
   H (0.558, 0.804, 0.082): 2 Al at 1.69 Å

---

# BeB6H16 polymorphs (±4 kcal/mol)

a) P-1, 223.5 Å³ per formula unit, energy above the lowest 57.1 kcal/mol; a = 5.706 Å, b = 12.747 Å, c = 13.295 Å, α = 67.6 °, β = 89.9 °, γ = 89.9 °
   Be: 3 H at 1.53–1.57 Å, 4 B at 1.83–1.99 Å
   B: 2 to 4 H at 1.18–1.43 Å, 2 B at 1.53–1.90 Å, 0 to 1 Be at 1.83–1.99 Å
   H: 0 to 2 B at 1.18–1.43 Å, 0 to 1 Be at 1.53–1.57 Å

b) P2_1/c, 189.8 Å³ per formula unit, energy above the lowest 0.0 kcal/mol; a = 10.257 Å, b = 7.537 Å, c = 10.946 Å, β = 116.2 °
   Be: 4 H at 1.53 Å, 4 B at 1.96 Å
   B: 3 to 4 H at 1.18–1.43 Å, 2 B at 1.76–1.83 Å, 0 to 1 Be at 1.96 Å
   H: 1 to 2 B at 1.18–1.43 Å, 0 to 1 Be at 1.53 Å

---

# BeC2 polymorphs (±1.9 kJ/mol)

a) Pn-3m, 51.0 Å³ per formula unit, relative energy 120.2 kJ/mol; a = 5.885 Å; origin choice 2
   Be (0.500, 0.500, 0.500): 2 C at 1.63 Å
   C (0.340, 0.340, 0.340): 3 C at 1.51 Å, 1 Be at 1.63 Å
b) P2_1, 30.1 Å³ per formula unit, relative energy 0.0 kJ/mol; a = 3.306 Å, b = 3.303 Å, c = 5.518 Å, β = 90.0 °
   Be (0.333, 0.433, 0.749): 4 C at 1.77–1.97 Å
   C (0.866, 0.168, 0.749): 1 C at 1.25 Å, 2 Be at 1.77–1.97 Å
   C (0.598, 0.900, 0.749): 1 C at 1.25 Å, 2 Be at 1.77–1.97 Å

---

# BeCo2Si polymorphs (±3 kJ/mol)

A) Fm-3m, 38.3 Å³ per formula unit, relative energy 0.0 kJ/mol; a = 5.350 Å
   Be (0.000, 0.500, 0.500): 8 Co at 2.32 Å
   Co (0.250, 0.750, 0.750): 4 Si at 2.32 Å, 4 Be at 2.32 Å, 6 Co at 2.67 Å
   Si (0.000, 0.000, 0.500): 8 Co at 2.32 Å
B) P4/mmm, 38.3 Å³ per formula unit, relative energy 32.6 kJ/mol; a = 2.699 Å, c = 5.259 Å
   Be (0.500, 0.500, 0.000): 8 Co at 2.31 Å
   Co (0.000, 0.000, 0.246): 4 Be at 2.31 Å, 4 Si at 2.33 Å, 6 Co at 2.59–2.70 Å
   Si (0.500, 0.500, 0.500): 8 Co at 2.33 Å

---

# BeCrO4 polymorphs (±4 kJ/mol)

A) P2_1/c, 75.2 Å³ per formula unit, energy above the lowest 9.6 kJ/mol; a = 4.823 Å, b = 8.279 Å, c = 8.496 Å, β = 117.5 °
   Be: 4 O at 1.61–1.63 Å
   Cr: 4 O at 1.64 Å
   O: 1 Be at 1.61–1.63 Å, 1 Cr at 1.64 Å

B) P-1, 74.8 Å³ per formula unit, energy above the lowest 0.0 kJ/mol; a = 4.835 Å, b = 4.905 Å, c = 7.225 Å, α = 82.1 °, β = 71.0 °, γ = 67.5 °
   Be: 4 O at 1.61–1.66 Å
   Cr: 4 O at 1.57–1.75 Å
   O: 0 to 2 Be at 1.61–1.66 Å, 1 Cr at 1.57–1.75 Å

C) C2/m, 67.1 Å³ per formula unit, energy above the lowest 16.6 kJ/mol; a = 10.715 Å, b = 9.208 Å, c = 5.665 Å, β = 106.3 °
   Be: 4 O at 1.60–1.66 Å
   Cr: 4 O at 1.57–1.77 Å
   O: 1 Cr at 1.57–1.77 Å, 0 to 2 Be at 1.60–1.66 Å

---

# BeCuO5F4 polymorphs (±7 meV/atom)

1) P1, 127.5 Å³ per formula unit, relative energy 30 meV/atom
   Be: 4 F at 1.56–1.58 Å
   Cu: 4 F at 1.91–1.95 Å, 0 to 1 O at 2.47 Å
   O: 1 to 2 O at 1.20–1.28 Å, 0 to 1 Cu at 2.47 Å
   F: 1 Be at 1.56–1.58 Å, 1 Cu at 1.91–1.95 Å
2) P-1, 138.6 Å³ per formula unit, relative energy 285 meV/atom
   Be: 4 F at 1.48–1.59 Å
   Cu: 2 to 4 F at 1.86–1.90 Å, 0 to 4 O at 2.01–2.41 Å
   O: 0 to 2 O at 1.21–1.27 Å, 0 to 1 Cu at 2.01–2.41 Å
   F: 1 Be at 1.48–1.59 Å, 0 to 1 Cu at 1.86–1.90 Å
3) P-1, 154.6 Å³ per formula unit, relative energy 0 meV/atom
   Be: 4 F at 1.52–1.58 Å
   Cu: 4 F at 1.88–1.90 Å
   O: 1 to 2 O at 1.21–1.27 Å
   F: 1 Be at 1.52–1.58 Å, 1 Cu at 1.88–1.90 Å